LiErSe2 polymorphs (calculated, from a machine-learned potential, ±0.6 kcal/mol)

1) P4/mmm, 88.8 Å³ per formula unit, relative energy 8.0 kcal/mol; a = 4.029 Å, c = 5.468 Å
   Li (0.000, 0.000, 0.000): 6 Se at 2.73–2.85 Å
   Er (0.500, 0.500, 0.500): 6 Se at 2.73–2.85 Å
   Se (0.000, 0.000, 0.500): 2 Li at 2.73 Å, 4 Er at 2.85 Å
   Se (0.500, 0.500, 0.000): 2 Er at 2.73 Å, 4 Li at 2.85 Å
2) I4_1/amd, 89.9 Å³ per formula unit, relative energy 1.5 kcal/mol; a = 5.598 Å, c = 11.473 Å; origin choice 2
   Li (0.000, 0.250, 0.875): 6 Se at 2.80–2.92 Å
   Er (0.500, 0.250, 0.125): 6 Se at 2.80 Å
   Se (0.500, 0.750, 0.120): 3 Er at 2.80 Å, 3 Li at 2.80–2.92 Å
3) R-3m, 89.2 Å³ per formula unit, relative energy 0.0 kcal/mol; a = 4.017 Å, c = 19.153 Å
   Li (0.333, 0.667, 0.167): 6 Se at 2.81 Å
   Er (0.000, 0.000, 0.000): 6 Se at 2.82 Å
   Se (0.000, 0.000, 0.249): 3 Li at 2.81 Å, 3 Er at 2.82 Å

* * *

LiEu2Cr2O8 polymorphs (±7 meV/atom)

1) C2, 168.1 Å³ per formula unit, relative energy 1 meV/atom; a = 6.342 Å, b = 10.348 Å, c = 6.008 Å, β = 121.5 °
   Li: 4 O at 1.92–1.94 Å
   Eu: 8 O at 2.32–2.52 Å
   Cr: 4 O at 1.70–1.79 Å
   O: 1 Cr at 1.70–1.79 Å, 2 Eu at 2.32–2.52 Å, 0 to 1 Li at 1.92–1.94 Å

2) C2, 168.1 Å³ per formula unit, relative energy 0 meV/atom; a = 6.355 Å, b = 10.369 Å, c = 5.995 Å, β = 121.7 °
   Li: 4 O at 1.91–1.94 Å
   Eu: 8 O at 2.29–2.54 Å
   Cr: 4 O at 1.67–1.78 Å
   O: 1 Cr at 1.67–1.78 Å, 0 to 1 Li at 1.91–1.94 Å, 2 Eu at 2.29–2.54 Å